## Crystal structures (computed, from a machine-learned potential, ±0.05 eV per atom)

### LiCe2Os
Space group Fm-3m (No. 225), 16 atoms in the conventional cell
Cell: a = 7.088 Å
Li ×4 at 0.0000 0.0000 0.0000
Ce ×8 at 0.2500 0.2500 0.2500
Os ×4 at 0.5000 0.0000 0.0000
Volume 89.0 Å³ per formula unit, formation energy -0.25 eV per formula unit

### Li3CeSb2
Space group P-3m1 (No. 164), 6 atoms in the conventional cell
Cell: a = 4.569 Å, c = 7.335 Å
Li ×2 at 0.6667 0.3333 0.3554
Li ×1 at 0.0000 0.0000 0.5000
Ce ×1 at 0.0000 0.0000 0.0000
Sb ×2 at 0.6667 0.3333 0.7438
Volume 132.6 Å³ per formula unit, formation energy -5.88 eV per formula unit

### Li2CeSb2
Space group P4/nmm (No. 129), 10 atoms in the conventional cell, origin choice 2
Cell: a = 4.569 Å, c = 10.910 Å
Li ×2 at 0.2500 0.2500 0.3783
Li ×2 at 0.2500 0.7500 0.0000
Ce ×2 at 0.2500 0.2500 0.7321
Sb ×2 at 0.7500 0.7500 0.8525
Sb ×2 at 0.2500 0.7500 0.5000
Volume 113.9 Å³ per formula unit, formation energy -4.41 eV per formula unit